## Relaxed crystal structures (calculated, ±1.2 kcal/mol per atom)

Hf2RhPd
Space group Imm2 (No. 44), 8 atoms in the conventional cell
Cell: a = 3.294 Å, b = 7.438 Å, c = 6.092 Å
Hf ×4 at 0.0000 0.2884 0.8352; neighbours 3 Rh at 2.65–2.74 Å, 3 Pd at 2.80 Å, 8 Hf at 3.15–4.29 Å
Pd ×2 at 0.0000 0.5000 0.2161; neighbours 6 Hf at 2.80 Å, 2 Rh at 2.93 Å, 2 Pd at 3.29 Å
Rh ×2 at 0.5000 0.5000 0.6140; neighbours 6 Hf at 2.65–2.74 Å, 2 Pd at 2.93 Å, 2 Rh at 3.29 Å
Volume 74.6 Å³ per formula unit, formation energy -47 kcal/mol

---

Na2MgCu2O4
Space group P1 (No. 1), 9 atoms in the conventional cell
Cell: a = 3.369 Å, b = 5.936 Å, c = 6.126 Å, α = 81.19 °, β = 77.73 °, γ = 73.89 °
Na ×1 at 0.2380 0.0851 0.3062; neighbours 5 O at 2.21–2.47 Å
Na ×1 at 0.7611 0.8443 0.7760; neighbours 5 O at 2.30–2.77 Å
Mg ×1 at 0.4917 0.3538 0.5828; neighbours 4 O at 1.95–2.02 Å
Cu ×1 at 0.7955 0.2604 0.9624; neighbours 4 O at 1.94–2.01 Å
Cu ×1 at 0.2202 0.6480 0.1223; neighbours 3 O at 1.81–1.92 Å
O ×1 at 0.5949 0.3953 0.2532; neighbours 2 Cu at 1.87–1.97 Å, 1 Mg at 1.96 Å, 2 Na at 2.41–2.47 Å
O ×1 at 0.4203 0.5491 0.8249; neighbours 2 Cu at 1.92–2.01 Å, 1 Mg at 1.95 Å, 2 Na at 2.30–2.46 Å
O ×1 at 0.8718 0.9409 0.1140; neighbours 2 Cu at 1.81–1.95 Å, 3 Na at 2.21–2.36 Å
O ×1 at 0.0530 0.1730 0.6624; neighbours 1 Cu at 1.94 Å, 2 Mg at 2.00–2.02 Å, 3 Na at 2.24–2.77 Å
Volume 114.4 Å³ per formula unit, formation energy -298 kcal/mol

---

NiMnP2O8
Space group P1 (No. 1), 36 atoms in the conventional cell
Cell: a = 8.243 Å, b = 8.280 Å, c = 8.361 Å, α = 119.41 °, β = 90.80 °, γ = 119.16 °
Mn ×1 at 0.0006 0.9990 1.0000; neighbours 6 O at 2.14–2.20 Å
Mn ×1 at 0.1405 0.7168 0.8572; neighbours 6 O at 1.81–1.92 Å
Mn ×1 at 0.4990 0.0013 0.5004; neighbours 6 O at 1.97–2.14 Å
Ni ×1 at 0.6398 0.7138 0.3557; neighbours 6 O at 1.92–2.10 Å
Ni ×1 at 0.8597 0.2818 0.1420; neighbours 6 O at 1.84–1.90 Å
Ni ×1 at 0.3590 0.2889 0.6470; neighbours 6 O at 1.92–2.09 Å
P ×1 at 0.2476 0.4983 0.0413; neighbours 4 O at 1.50–1.57 Å
P ×1 at 0.9519 0.2170 0.4649; neighbours 4 O at 1.49–1.57 Å
P ×1 at 0.5374 0.8010 0.7523; neighbours 4 O at 1.49–1.57 Å
P ×1 at 0.4667 0.2049 0.2513; neighbours 4 O at 1.48–1.57 Å
P ×1 at 0.0467 0.7820 0.5310; neighbours 4 O at 1.48–1.57 Å
P ×1 at 0.7493 0.4993 0.9610; neighbours 4 O at 1.48–1.57 Å
O ×1 at 0.1052 0.1797 0.4995; neighbours 1 P at 1.49 Å, 1 Ni at 1.92 Å
O ×1 at 0.5069 0.5821 0.6856; neighbours 1 P at 1.49 Å, 1 Ni at 1.95 Å
O ×1 at 0.3102 0.3683 0.8907; neighbours 1 P at 1.50 Å, 1 Ni at 1.93 Å
O ×1 at 0.0702 0.3066 0.0467; neighbours 1 P at 1.57 Å, 1 Ni at 1.88 Å, 1 Mn at 2.14 Å
O ×1 at 0.1848 0.6180 0.9932; neighbours 1 P at 1.52 Å, 1 Mn at 1.81 Å
O ×1 at 0.3990 0.6792 0.2455; neighbours 1 P at 1.52 Å, 1 Ni at 2.00 Å, 1 Mn at 2.14 Å
O ×1 at 0.9516 0.1890 0.2649; neighbours 1 P at 1.57 Å, 1 Ni at 1.88 Å, 1 Mn at 2.18 Å
O ×1 at 0.7419 0.0404 0.4390; neighbours 1 P at 1.55 Å, 1 Mn at 1.98 Å, 1 Ni at 2.10 Å
O ×1 at 0.6328 0.1790 0.2025; neighbours 1 P at 1.52 Å, 1 Ni at 1.84 Å
O ×1 at 0.5615 0.8556 0.5981; neighbours 1 P at 1.55 Å, 1 Mn at 1.99 Å, 1 Ni at 2.08 Å
O ×1 at 0.2647 0.0213 0.0796; neighbours 1 P at 1.57 Å, 2 Mn at 1.92–2.16 Å
O ×1 at 0.0231 0.5678 0.3684; neighbours 1 P at 1.52 Å, 1 Ni at 1.85 Å
O ×1 at 0.9912 0.4413 0.6232; neighbours 1 P at 1.51 Å, 1 Mn at 1.83 Å
O ×1 at 0.7366 0.9777 0.9270; neighbours 1 P at 1.57 Å, 1 Ni at 1.90 Å, 1 Mn at 2.15 Å
O ×1 at 0.4369 0.1492 0.4069; neighbours 1 P at 1.57 Å, 1 Mn at 1.98 Å, 1 Ni at 2.06 Å
O ×1 at 0.3743 0.8251 0.8133; neighbours 1 P at 1.51 Å, 1 Mn at 1.82 Å
O ×1 at 0.2602 0.9658 0.5649; neighbours 1 P at 1.56 Å, 1 Mn at 1.97 Å, 1 Ni at 2.09 Å
O ×1 at 0.0541 0.8137 0.7332; neighbours 1 P at 1.57 Å, 2 Mn at 1.89–2.20 Å
O ×1 at 0.5960 0.3246 0.7539; neighbours 1 P at 1.54 Å, 1 Ni at 1.96 Å, 1 Mn at 2.14 Å
O ×1 at 0.7969 0.3561 0.9872; neighbours 1 P at 1.52 Å, 1 Ni at 1.84 Å
O ×1 at 0.9244 0.6854 0.9474; neighbours 1 P at 1.57 Å, 2 Mn at 1.89–2.15 Å
O ×1 at 0.6887 0.6286 0.1122; neighbours 1 P at 1.48 Å, 1 Ni at 1.92 Å
O ×1 at 0.4954 0.4214 0.3164; neighbours 1 P at 1.48 Å, 1 Ni at 1.95 Å
O ×1 at 0.8952 0.8196 0.4969; neighbours 1 P at 1.48 Å, 1 Ni at 1.93 Å
Volume 136.4 Å³ per formula unit, formation energy -554 kcal/mol

---

VFe
Space group Pm-3m (No. 221), 2 atoms in the conventional cell
Cell: a = 2.894 Å
V ×1 at 0.5000 0.5000 0.5000; neighbours 8 Fe at 2.51 Å, 6 V at 2.89 Å
Fe ×1 at 0.0000 0.0000 0.0000; neighbours 8 V at 2.51 Å, 6 Fe at 2.89 Å
Volume 24.2 Å³ per formula unit, formation energy -3 kcal/mol